## Relaxed crystal structures (computed, ±0.7 kcal/mol per atom)

LiPb2Bi2V2O10
Space group P1 (No. 1), 17 atoms in the conventional cell
Cell: a = 5.957 Å, b = 7.373 Å, c = 7.675 Å, α = 108.70 °, β = 107.96 °, γ = 105.18 °
Li ×1 at 0.7994 0.1883 0.2344; neighbours 4 O at 1.92–2.10 Å
V ×1 at 0.1847 0.3419 0.5904; neighbours 4 O at 1.68–1.75 Å
V ×1 at 0.7686 0.6581 0.3332; neighbours 4 O at 1.69–1.76 Å
Bi ×1 at 0.4240 0.9790 0.3902; neighbours 5 O at 2.18–2.65 Å
Bi ×1 at 0.3933 0.9092 0.7884; neighbours 5 O at 2.14–2.70 Å
Pb ×1 at 0.1896 0.2606 0.0542; neighbours 5 O at 2.27–2.89 Å
Pb ×1 at 0.8671 0.7024 0.9044; neighbours 5 O at 2.26–2.92 Å
O ×1 at 0.7838 0.9921 0.9850; neighbours 1 Li at 1.95 Å, 1 Bi at 2.14 Å, 2 Pb at 2.26–2.46 Å
O ×1 at 0.2963 0.9771 0.0657; neighbours 2 Bi at 2.31–2.36 Å, 2 Pb at 2.36–2.43 Å
O ×1 at 0.6655 0.3943 0.2147; neighbours 1 V at 1.70 Å, 1 Li at 1.92 Å, 1 Pb at 2.48 Å
O ×1 at 0.3163 0.6024 0.7720; neighbours 1 V at 1.75 Å, 1 Bi at 2.14 Å, 1 Pb at 2.92 Å
O ×1 at 0.9968 0.7720 0.2567; neighbours 1 V at 1.76 Å, 1 Bi at 2.28 Å, 1 Pb at 2.41 Å
O ×1 at 0.3599 0.2252 0.6922; neighbours 1 V at 1.68 Å, 2 Bi at 2.65–2.70 Å
O ×1 at 0.8941 0.7533 0.5891; neighbours 1 V at 1.69 Å, 1 Bi at 2.60 Å, 1 Pb at 2.61 Å
O ×1 at 0.2033 0.3276 0.3684; neighbours 1 V at 1.71 Å, 1 Li at 2.10 Å, 1 Pb at 2.27 Å
O ×1 at 0.4940 0.7050 0.2457; neighbours 1 V at 1.74 Å, 1 Bi at 2.18 Å, 1 Pb at 2.89 Å
O ×1 at 0.8634 0.2115 0.5154; neighbours 1 V at 1.71 Å, 1 Li at 2.01 Å, 1 Bi at 2.40 Å
Volume 278.4 Å³ per formula unit, formation energy -670 kcal/mol

Li8PdBi2O10
Space group C2/m (No. 12), 42 atoms in the conventional cell
Cell: a = 9.624 Å, b = 4.180 Å, c = 10.978 Å, β = 105.71 °
Li ×4 at 0.3773 0.0000 0.5385; neighbours 6 O at 2.04–2.38 Å
Li ×4 at 0.2520 0.5000 0.0941; neighbours 5 O at 1.99–2.17 Å
Li ×4 at 0.4165 0.5000 0.3862; neighbours 5 O at 1.98–2.36 Å
Li ×4 at 0.4500 0.0000 0.1978; neighbours 5 O at 1.96–2.26 Å
Bi ×4 at 0.8174 0.0000 0.7203; neighbours 6 O at 2.01–2.15 Å
Pd ×2 at 0.0000 0.0000 0.0000; neighbours 4 O at 2.00–2.03 Å
O ×4 at 0.5353 0.5000 0.8289; neighbours 3 Li at 1.99–2.12 Å, 1 Pd at 2.00 Å, 1 Bi at 2.11 Å
O ×4 at 0.8261 0.5000 0.7383; neighbours 4 Li at 2.08–2.38 Å, 2 Bi at 2.10 Å
O ×4 at 0.6019 0.0000 0.6412; neighbours 5 Li at 1.96–2.15 Å, 1 Bi at 2.02 Å
O ×4 at 0.7873 0.0000 0.9069; neighbours 1 Pd at 2.03 Å, 4 Li at 2.12–2.26 Å, 1 Bi at 2.15 Å
O ×4 at 0.3704 0.5000 0.5550; neighbours 5 Li at 1.98–2.33 Å, 1 Bi at 2.01 Å
Volume 212.5 Å³ per formula unit, formation energy -814 kcal/mol

LiPd2BiO4
Space group P4/nmm (No. 129), 16 atoms in the conventional cell, origin choice 2
Cell: a = 6.865 Å, c = 4.357 Å
Li ×2 at 0.7500 0.2500 0.5000; neighbours 4 O at 1.93 Å
Bi ×2 at 0.7500 0.7500 0.5040; neighbours 4 O at 2.21 Å
Pd ×4 at 0.0000 0.5000 0.0000; neighbours 4 O at 2.01 Å
O ×8 at 0.9761 0.2500 0.7626; neighbours 1 Li at 1.93 Å, 2 Pd at 2.01 Å, 1 Bi at 2.21 Å
Volume 102.7 Å³ per formula unit, formation energy -208 kcal/mol
Same arrangement of atoms: LiCu2BiO4

LiSm3BiRu4O14
Space group R3m (No. 160), 69 atoms in the conventional cell
Cell: a = 7.309 Å, c = 17.753 Å
Li ×3 at 0.3333 0.6667 0.6664; neighbours 6 O at 2.12–2.15 Å
Sm ×9 at 0.0005 0.5002 0.1248; neighbours 8 O at 2.22–2.52 Å
Bi ×3 at 0.3333 0.6667 0.2912; neighbours 8 O at 2.25–2.55 Å
Ru ×3 at 0.3333 0.6667 0.7960; neighbours 6 O at 1.97–2.05 Å
Ru ×9 at 0.6559 0.8280 0.9570; neighbours 6 O at 1.97–2.05 Å
O ×3 at 0.3333 0.6667 0.4191; neighbours 3 Sm at 2.22 Å, 1 Bi at 2.27 Å
O ×3 at 0.3333 0.6667 0.1644; neighbours 3 Sm at 2.22 Å, 1 Bi at 2.25 Å
O ×9 at 0.1952 0.3904 0.8475; neighbours 2 Ru at 1.97 Å, 2 Sm at 2.52 Å
O ×9 at 0.4692 0.9384 0.9850; neighbours 2 Ru at 1.97 Å, 1 Sm at 2.51 Å, 1 Bi at 2.55 Å
O ×9 at 0.1389 0.2777 0.0697; neighbours 2 Ru at 2.04 Å, 1 Li at 2.15 Å, 2 Sm at 2.50 Å
O ×9 at 0.5293 0.0587 0.2648; neighbours 2 Ru at 2.05 Å, 1 Li at 2.12 Å, 1 Sm at 2.51 Å, 1 Bi at 2.53 Å
Volume 273.8 Å³ per formula unit, formation energy -1066 kcal/mol
Same arrangement of atoms: MgSm3BiRu4O14

Li2Bi2S3O12
Space group C2/c (No. 15), 76 atoms in the conventional cell
Cell: a = 14.670 Å, b = 10.243 Å, c = 7.992 Å, β = 121.23 °
Li ×8 at 0.7802 0.1135 0.1110; neighbours 4 O at 1.94–2.23 Å
Bi ×8 at 0.5902 0.2448 0.2053; neighbours 5 O at 2.36–2.65 Å
S ×8 at 0.6530 0.8925 0.1583; neighbours 4 O at 1.46–1.49 Å
S ×4 at 0.5000 0.4535 0.7500; neighbours 4 O at 1.46–1.49 Å
O ×8 at 0.9021 0.0364 0.6625; neighbours 1 S at 1.49 Å, 1 Li at 2.23 Å, 1 Bi at 2.45 Å
O ×8 at 0.7079 0.8206 0.3450; neighbours 1 S at 1.47 Å, 2 Li at 1.94–2.14 Å
O ×8 at 0.6871 0.0304 0.1920; neighbours 1 S at 1.48 Å, 1 Li at 1.98 Å, 1 Bi at 2.65 Å
O ×8 at 0.6872 0.8339 0.0290; neighbours 1 S at 1.49 Å, 1 Bi at 2.36 Å
O ×8 at 0.5004 0.3739 0.9014; neighbours 1 S at 1.46 Å, 1 Bi at 2.46 Å
O ×8 at 0.5376 0.8826 0.0684; neighbours 1 S at 1.46 Å, 1 Bi at 2.40 Å
Volume 256.7 Å³ per formula unit, formation energy -711 kcal/mol

LiBiSiO4
Space group Pna2_1 (No. 33), 84 atoms in the conventional cell
Cell: a = 23.238 Å, b = 8.566 Å, c = 5.212 Å
Li ×4 at 0.9011 0.5868 0.0279; neighbours 4 O at 1.88–2.04 Å
Li ×4 at 0.9326 0.0866 0.5130; neighbours 4 O at 1.93–1.98 Å
Li ×4 at 0.7416 0.9386 0.9792; neighbours 4 O at 1.88–2.11 Å
Si ×4 at 0.9190 0.9271 0.9932; neighbours 4 O at 1.60–1.66 Å
Si ×4 at 0.9090 0.4221 0.5391; neighbours 4 O at 1.62–1.65 Å
Si ×4 at 0.7584 0.5945 0.9832; neighbours 4 O at 1.62–1.65 Å
Bi ×4 at 0.9930 0.2466 0.0682; neighbours 5 O at 2.17–2.44 Å
Bi ×4 at 0.8331 0.7786 0.5048; neighbours 6 O at 2.16–2.84 Å
Bi ×4 at 0.8348 0.2689 0.9306; neighbours 5 O at 2.20–2.68 Å
O ×4 at 0.0140 0.1016 0.4124; neighbours 1 Si at 1.63 Å, 1 Li at 1.97 Å, 1 Bi at 2.24 Å
O ×4 at 0.9252 0.5867 0.6732; neighbours 1 Si at 1.62 Å, 1 Li at 1.93 Å, 2 Bi at 2.44–2.84 Å
O ×4 at 0.9297 0.2755 0.7169; neighbours 1 Si at 1.63 Å, 1 Li at 1.94 Å, 2 Bi at 2.36–2.47 Å
O ×4 at 0.9361 0.4144 0.2476; neighbours 1 Si at 1.65 Å, 1 Li at 2.04 Å, 1 Bi at 2.17 Å
O ×4 at 0.8959 0.7874 0.1699; neighbours 1 Si at 1.60 Å, 1 Li at 1.88 Å, 1 Bi at 2.28 Å
O ×4 at 0.8828 0.9478 0.7217; neighbours 1 Si at 1.66 Å, 1 Li at 1.98 Å, 1 Bi at 2.17 Å
O ×4 at 0.9162 0.0919 0.1494; neighbours 1 Si at 1.63 Å, 1 Li at 1.93 Å, 2 Bi at 2.26–2.68 Å
O ×4 at 0.8392 0.3885 0.5486; neighbours 1 Si at 1.65 Å, 1 Li at 1.96 Å, 1 Bi at 2.24 Å
O ×4 at 0.8219 0.5176 0.0226; neighbours 1 Si at 1.63 Å, 1 Li at 1.93 Å, 1 Bi at 2.20 Å
O ×4 at 0.7823 0.9644 0.3379; neighbours 1 Si at 1.65 Å, 1 Li at 2.11 Å, 1 Bi at 2.16 Å
O ×4 at 0.7395 0.2514 0.3104; neighbours 1 Si at 1.62 Å, 1 Li at 1.88 Å, 1 Bi at 2.33 Å
O ×4 at 0.7627 0.1308 0.7762; neighbours 1 Si at 1.63 Å, 1 Li at 2.02 Å, 2 Bi at 2.20–2.83 Å
Volume 86.5 Å³ per formula unit, formation energy -370 kcal/mol

LiBi9Si6O26
Space group P3 (No. 143), 42 atoms in the conventional cell
Cell: a = 9.543 Å, c = 7.199 Å
Li ×1 at 0.0000 0.0000 0.4329; neighbours 3 O at 2.03 Å
Si ×3 at 0.6960 0.9542 0.2618; neighbours 4 O at 1.59–1.66 Å
Si ×3 at 0.2840 0.9275 0.7586; neighbours 4 O at 1.60–1.64 Å
Bi ×3 at 0.6671 0.1059 0.7019; neighbours 4 O at 2.11–2.46 Å
Bi ×1 at 0.0000 0.0000 0.9495; neighbours 6 O at 2.13–2.81 Å
Bi ×3 at 0.8938 0.3168 0.2180; neighbours 6 O at 2.20–2.90 Å
Bi ×1 at 0.3333 0.6667 0.0390; neighbours 6 O at 2.19–2.64 Å
Bi ×1 at 0.3333 0.6667 0.5193; neighbours 6 O at 2.25–2.54 Å
O ×3 at 0.7246 0.0902 0.4226; neighbours 1 Si at 1.66 Å, 2 Bi at 2.11–2.44 Å
O ×3 at 0.7715 0.0785 0.0832; neighbours 1 Si at 1.65 Å, 2 Bi at 2.20–2.81 Å
O ×3 at 0.7886 0.8565 0.2979; neighbours 1 Si at 1.59 Å, 1 Li at 2.03 Å, 1 Bi at 2.40 Å
O ×3 at 0.9988 0.1649 0.7504; neighbours 1 Si at 1.60 Å, 1 Bi at 2.13 Å
O ×1 at 0.6667 0.3333 0.1350; neighbours 3 Bi at 2.33 Å
O ×1 at 0.6667 0.3333 0.6446; neighbours 3 Bi at 2.21 Å
O ×3 at 0.0458 0.4196 0.9586; neighbours 1 Si at 1.63 Å, 2 Bi at 2.27–2.64 Å
O ×3 at 0.9845 0.4104 0.6017; neighbours 1 Si at 1.64 Å, 2 Bi at 2.14–2.90 Å
O ×3 at 0.1901 0.7334 0.7109; neighbours 1 Si at 1.64 Å, 2 Bi at 2.25–2.46 Å
O ×3 at 0.1642 0.6649 0.2457; neighbours 1 Si at 1.63 Å, 2 Bi at 2.19–2.54 Å
Volume 567.9 Å³ per formula unit, formation energy -2015 kcal/mol

Li4Bi2Si4O13
Space group P-1 (No. 2), 46 atoms in the conventional cell
Cell: a = 6.890 Å, b = 9.218 Å, c = 10.248 Å, α = 115.16 °, β = 92.60 °, γ = 96.47 °
Li ×2 at 0.2015 0.8198 0.0111; neighbours 3 O at 1.83–1.88 Å
Li ×2 at 0.5606 0.8719 0.9953; neighbours 4 O at 1.93–2.23 Å
Li ×2 at 0.5766 0.8969 0.3961; neighbours 4 O at 1.93–2.12 Å
Li ×2 at 0.1380 0.9121 0.4333; neighbours 4 O at 1.94–2.15 Å
Si ×2 at 0.2865 0.6439 0.1912; neighbours 4 O at 1.59–1.67 Å
Si ×2 at 0.6663 0.3113 0.3004; neighbours 4 O at 1.57–1.66 Å
Si ×2 at 0.3334 0.0940 0.2806; neighbours 4 O at 1.59–1.73 Å
Si ×2 at 0.8843 0.0180 0.2605; neighbours 4 O at 1.60–1.63 Å
Bi ×2 at 0.7999 0.6561 0.1266; neighbours 5 O at 2.15–2.64 Å
Bi ×2 at 0.1382 0.4386 0.3403; neighbours 6 O at 2.11–2.69 Å
O ×2 at 0.8161 0.8748 0.0979; neighbours 1 Si at 1.63 Å, 1 Li at 2.00 Å, 1 Bi at 2.15 Å
O ×2 at 0.2604 0.4441 0.1072; neighbours 1 Si at 1.65 Å, 2 Bi at 2.17–2.59 Å
O ×2 at 0.5077 0.7244 0.2036; neighbours 1 Si at 1.59 Å, 1 Li at 1.93 Å, 1 Bi at 2.25 Å
O ×2 at 0.1277 0.7075 0.1158; neighbours 1 Si at 1.61 Å, 1 Li at 1.83 Å, 1 Bi at 2.27 Å
O ×2 at 0.6874 0.3128 0.1490; neighbours 1 Si at 1.57 Å, 2 Li at 1.84–2.23 Å
O ×2 at 0.3852 0.0050 0.1185; neighbours 1 Si at 1.59 Å, 3 Li at 1.88–1.96 Å
O ×2 at 0.8775 0.9293 0.3651; neighbours 1 Si at 1.60 Å, 3 Li at 1.94–2.12 Å, 1 Bi at 2.64 Å
O ×2 at 0.3701 0.0259 0.3966; neighbours 1 Si at 1.59 Å, 3 Li at 1.93–1.95 Å
O ×2 at 0.2166 0.6728 0.3535; neighbours 1 Si at 1.67 Å, 1 Bi at 2.11 Å, 1 Li at 2.15 Å
O ×2 at 0.8094 0.4715 0.4272; neighbours 1 Si at 1.66 Å, 2 Bi at 2.16–2.48 Å
O ×2 at 0.0991 0.1204 0.2726; neighbours 2 Si at 1.63–1.66 Å, 1 Bi at 2.69 Å
O ×2 at 0.4370 0.2940 0.3422; neighbours 2 Si at 1.66–1.73 Å, 1 Bi at 2.58 Å
O ×2 at 0.7442 0.1566 0.3118; neighbours 2 Si at 1.61–1.63 Å
Volume 291.1 Å³ per formula unit, formation energy -1320 kcal/mol